Relaxed crystal structures (computed, ±1.2 kcal/mol per atom)

### LiCoVO4
Space group P4_322 (No. 95), 28 atoms in the conventional cell
Cell: a = 5.875 Å, c = 8.093 Å
Li ×4 at 0.5000 0.7501 0.0000; neighbours 6 O at 2.05–2.10 Å
V ×4 at 0.0000 0.2838 0.5000; neighbours 6 O at 1.73–2.10 Å
Co ×4 at 0.7594 0.7594 0.6250; neighbours 4 O at 1.92–1.95 Å
O ×8 at 0.5309 0.7709 0.2577; neighbours 1 V at 1.73 Å, 1 Co at 1.95 Å, 2 Li at 2.05–2.10 Å
O ×8 at 0.7679 0.9853 0.0228; neighbours 2 V at 1.87–2.10 Å, 1 Co at 1.92 Å, 1 Li at 2.10 Å
Volume 69.8 Å³ per formula unit, formation energy -337 kcal/mol

### TiH18C6AsN3Cl4
Space group P2_1/c (No. 14), 132 atoms in the conventional cell
Cell: a = 9.465 Å, b = 15.525 Å, c = 13.238 Å, β = 132.66 °
Ti ×4 at 0.9400 0.6863 0.8032; neighbours 3 N at 1.87–2.40 Å, 3 Cl at 2.30–2.38 Å
As ×4 at 0.9215 0.6122 0.5760; neighbours 2 N at 1.90–1.94 Å, 1 Cl at 2.21 Å
H ×4 at 0.2716 0.5062 0.8012; neighbours 1 C at 1.09 Å
H ×4 at 0.3036 0.6183 0.8414; neighbours 1 C at 1.09 Å
H ×4 at 0.3086 0.5430 0.9444; neighbours 1 C at 1.09 Å
H ×4 at 0.0280 0.4676 0.8574; neighbours 1 C at 1.09 Å
H ×4 at 0.8070 0.4824 0.6876; neighbours 1 C at 1.08 Å
H ×4 at 0.0025 0.4331 0.7183; neighbours 1 C at 1.09 Å
H ×4 at 0.4728 0.6040 0.3886; neighbours 1 C at 1.09 Å
H ×4 at 0.5866 0.5582 0.5512; neighbours 1 C at 1.08 Å
H ×4 at 0.4623 0.6565 0.5024; neighbours 1 C at 1.09 Å
H ×4 at 0.5778 0.7851 0.4851; neighbours 1 C at 1.09 Å
H ×4 at 0.7897 0.7857 0.5136; neighbours 1 C at 1.09 Å
H ×4 at 0.5821 0.7318 0.3680; neighbours 1 C at 1.09 Å
H ×4 at 0.4134 0.7490 0.1112; neighbours 1 C at 1.09 Å
H ×4 at 0.2079 0.8170 0.0005; neighbours 1 C at 1.09 Å
H ×4 at 0.2732 0.7743 0.1514; neighbours 1 C at 1.09 Å
H ×4 at 0.2037 0.6251 0.1579; neighbours 1 C at 1.09 Å
H ×4 at 0.1339 0.5541 0.0264; neighbours 1 C at 1.09 Å
H ×4 at 0.3685 0.5996 0.1400; neighbours 1 C at 1.10 Å
C ×4 at 0.2425 0.5586 0.8400; neighbours 3 H at 1.09 Å, 1 N at 1.49 Å
C ×4 at 0.9614 0.4825 0.7527; neighbours 3 H at 1.08 Å, 1 N at 1.48 Å
C ×4 at 0.5522 0.6179 0.4963; neighbours 3 H at 1.08 Å, 1 N at 1.48 Å
C ×4 at 0.6659 0.7476 0.4758; neighbours 3 H at 1.09 Å, 1 N at 1.48 Å
C ×4 at 0.2673 0.7611 0.0675; neighbours 3 H at 1.09 Å, 1 N at 1.46 Å
C ×4 at 0.2168 0.6115 0.0836; neighbours 3 H at 1.09 Å, 1 N at 1.45 Å
N ×4 at 0.0319 0.5681 0.7535; neighbours 2 C at 1.48 Å, 1 As at 1.94 Å, 1 Ti at 2.31 Å
N ×4 at 0.7271 0.6681 0.5587; neighbours 2 C at 1.48 Å, 1 As at 1.90 Å, 1 Ti at 2.40 Å
N ×4 at 0.1479 0.6852 0.9930; neighbours 2 C at 1.45 Å, 1 Ti at 1.87 Å
Cl ×4 at 0.7829 0.8121 0.7714; neighbours 1 Ti at 2.31 Å
Cl ×4 at 0.1176 0.7604 0.7626; neighbours 1 Ti at 2.38 Å
Cl ×4 at 0.7473 0.6003 0.8081; neighbours 1 Ti at 2.30 Å
Cl ×4 at 0.7584 0.4983 0.4450; neighbours 1 As at 2.21 Å
Volume 357.7 Å³ per formula unit, formation energy -282 kcal/mol

### LiTiSiO4
Space group Pnma (No. 62), 28 atoms in the conventional cell
Cell: a = 9.147 Å, b = 6.218 Å, c = 4.868 Å
Li ×4 at 0.3289 0.2500 0.9816; neighbours 4 O at 1.98–2.09 Å
Ti ×4 at 0.5000 0.5000 0.5000; neighbours 6 O at 1.94–2.17 Å
Si ×4 at 0.3220 0.7500 0.9773; neighbours 4 O at 1.62–1.66 Å
O ×4 at 0.3734 0.7500 0.3010; neighbours 1 Si at 1.64 Å, 1 Li at 2.05 Å, 2 Ti at 2.17 Å
O ×8 at 0.3825 0.5351 0.8296; neighbours 1 Si at 1.62 Å, 1 Ti at 1.94 Å, 1 Li at 1.98 Å
O ×4 at 0.3552 0.2500 0.4088; neighbours 1 Si at 1.66 Å, 2 Ti at 2.09 Å, 1 Li at 2.09 Å
Volume 69.2 Å³ per formula unit, formation energy -488 kcal/mol

Relaxed crystal structures (±0.03 eV per atom)

### Mg2CoV3S8
Space group R-3m (No. 166), 42 atoms in the conventional cell
Cell: a = 7.086 Å, c = 17.700 Å
Mg ×6 at 0.0000 0.0000 0.8744; neighbours 4 S at 2.39 Å
V ×9 at 0.5000 0.0000 0.0000; neighbours 6 S at 2.42–2.44 Å
Co ×3 at 0.6667 0.3333 0.8333; neighbours 6 S at 2.32 Å
S ×6 at 0.0000 0.0000 0.7394; neighbours 1 Mg at 2.39 Å, 3 V at 2.42 Å
S ×18 at 0.5199 0.0399 0.7510; neighbours 1 Co at 2.32 Å, 1 Mg at 2.40 Å, 2 V at 2.44 Å
Volume 256.5 Å³ per formula unit, formation energy -15.21 eV per formula unit
Same arrangement of atoms: Li2Fe3NbO8, Mg2InV3S8, Mg2YMo3S8, Cu2FeTi3S8

### Ca16Mn14Al2O47
Space group P1 (No. 1), 158 atoms in the conventional cell
Cell: a = 10.491 Å, b = 10.540 Å, c = 14.804 Å, α = 90.00 °, β = 90.01 °, γ = 90.29 °
Ca: neighbours 10 to 12 O at 2.26–3.15 Å
Mn: neighbours 6 O at 1.85–1.93 Å
Al: neighbours 5 O at 1.75–1.87 Å
O: neighbours 1 to 2 Mn at 1.85–1.93 Å, 3 to 4 Ca at 2.26–3.15 Å, 0 to 1 Al at 1.75–1.87 Å
Volume 818.4 Å³ per formula unit, formation energy -207.49 eV per formula unit

### Na2InNbSi2SO12
Space group Cc (No. 9), 76 atoms in the conventional cell
Cell: a = 15.342 Å, b = 8.955 Å, c = 9.027 Å, β = 125.89 °
Na ×4 at 0.8220 0.5486 0.2475; neighbours 7 O at 2.40–2.82 Å
Na ×4 at 0.2446 0.2573 0.5094; neighbours 6 O at 2.31–2.58 Å
Nb ×4 at 0.6113 0.7485 0.0663; neighbours 6 O at 1.90–2.14 Å
In ×4 at 0.3968 0.2444 0.9395; neighbours 6 O at 1.97–2.26 Å
Si ×4 at 0.0013 0.4546 0.2396; neighbours 4 O at 1.59–1.69 Å
Si ×4 at 0.6470 0.4029 0.2573; neighbours 4 O at 1.56–1.68 Å
S ×4 at 0.8521 0.8969 0.2447; neighbours 4 O at 1.44–1.50 Å
O ×4 at 0.8303 0.8566 0.0715; neighbours 1 S at 1.44 Å, 1 In at 2.21 Å
O ×4 at 0.9147 0.5404 0.0552; neighbours 1 Si at 1.59 Å, 1 In at 2.04 Å, 2 Na at 2.40–2.82 Å
O ×4 at 0.0267 0.8666 0.1031; neighbours 1 Si at 1.56 Å, 1 In at 1.97 Å
O ×4 at 0.1659 0.1344 0.9568; neighbours 1 Si at 1.68 Å, 1 Nb at 1.92 Å, 1 Na at 2.42 Å
O ×4 at 0.0678 0.4152 0.9064; neighbours 1 Si at 1.69 Å, 1 Nb at 1.90 Å
O ×4 at 0.9590 0.1570 0.9016; neighbours 1 S at 1.49 Å, 1 Nb at 2.07 Å
O ×4 at 0.2357 0.1760 0.7431; neighbours 1 Si at 1.60 Å, 1 In at 2.12 Å, 2 Na at 2.31–2.40 Å
O ×4 at 0.9317 0.6555 0.7695; neighbours 1 Si at 1.59 Å, 1 In at 2.06 Å, 2 Na at 2.41–2.58 Å
O ×4 at 0.3383 0.4447 0.7516; neighbours 1 S at 1.44 Å, 1 In at 2.26 Å, 1 Na at 2.45 Å
O ×4 at 0.7745 0.8141 0.2649; neighbours 1 S at 1.50 Å, 1 Nb at 2.14 Å, 2 Na at 2.52–2.55 Å
O ×4 at 0.5882 0.8619 0.2256; neighbours 1 Si at 1.64 Å, 1 Nb at 1.95 Å, 1 Na at 2.45 Å
O ×4 at 0.6595 0.5872 0.2462; neighbours 1 Si at 1.67 Å, 1 Nb at 1.97 Å, 2 Na at 2.46–2.51 Å
Volume 251.2 Å³ per formula unit, formation energy -45.72 eV per formula unit

### Sm3OsO7
Space group Cmcm (No. 63), 44 atoms in the conventional cell
Cell: a = 10.676 Å, b = 7.306 Å, c = 7.446 Å
Sm ×4 at 0.0000 0.0000 0.5000; neighbours 8 O at 2.34–2.65 Å
Sm ×8 at 0.7751 0.3008 0.7500; neighbours 7 O at 2.24–2.54 Å
Os ×4 at 0.0000 0.5000 0.5000; neighbours 6 O at 1.96 Å
O ×4 at 0.0000 0.4133 0.7500; neighbours 2 Os at 1.97 Å, 2 Sm at 2.54 Å
O ×8 at 0.3688 0.5260 0.7500; neighbours 4 Sm at 2.24–2.34 Å
O ×16 at 0.1272 0.6903 0.5386; neighbours 1 Os at 1.96 Å, 3 Sm at 2.37–2.65 Å
Volume 145.2 Å³ per formula unit, formation energy -32.88 eV per formula unit

### Mg6CoNbO8
Space group P4/mmm (No. 123), 16 atoms in the conventional cell
Cell: a = 4.243 Å, c = 8.599 Å
Mg ×1 at 0.5000 0.5000 0.0000; neighbours 6 O at 2.12–2.16 Å
Mg ×1 at 0.5000 0.5000 0.5000; neighbours 6 O at 2.12 Å
Mg ×4 at 0.5000 0.0000 0.7641; neighbours 6 O at 2.03–2.27 Å
Nb ×1 at 0.0000 0.0000 0.5000; neighbours 6 O at 2.12–2.15 Å
Co ×1 at 0.0000 0.0000 0.0000; neighbours 6 O at 2.12–2.15 Å
O ×2 at 0.0000 0.0000 0.7497; neighbours 4 Mg at 2.13 Å, 1 Nb at 2.15 Å, 1 Co at 2.15 Å
O ×2 at 0.5000 0.5000 0.7483; neighbours 6 Mg at 2.13–2.16 Å
O ×2 at 0.5000 0.0000 0.0000; neighbours 4 Mg at 2.03–2.12 Å, 2 Co at 2.12 Å
O ×2 at 0.5000 0.0000 0.5000; neighbours 4 Mg at 2.12–2.27 Å, 2 Nb at 2.12 Å
Volume 154.8 Å³ per formula unit, formation energy -41.22 eV per formula unit
Same arrangement of atoms: Mg6CoBiO8, SrMg6YO8, RbMg6WO8, Mg6ZnCuO8

### Mg30CdBiO32
Space group C2/m (No. 12), 128 atoms in the conventional cell
Cell: a = 12.008 Å, b = 12.045 Å, c = 8.552 Å, β = 90.56 °
Mg ×4 at 0.2500 0.2500 0.0000; neighbours 6 O at 1.94–2.19 Å
Mg ×2 at 0.0000 0.0000 0.5000; neighbours 6 O at 2.02–2.13 Å
Mg ×4 at 0.7500 0.7500 0.5000; neighbours 6 O at 2.09–2.12 Å
Mg ×2 at 0.5000 0.0000 0.5000; neighbours 6 O at 1.90–2.16 Å
Mg ×4 at 0.5000 0.7453 0.0000; neighbours 6 O at 2.10–2.14 Å
Mg ×4 at 0.7522 0.0000 0.9978; neighbours 6 O at 2.10–2.19 Å
Mg ×4 at 0.5000 0.7491 0.5000; neighbours 6 O at 2.12 Å
Mg ×4 at 0.7503 0.0000 0.4993; neighbours 6 O at 2.12–2.15 Å
Mg ×8 at 0.6254 0.6258 0.2539; neighbours 6 O at 2.11–2.17 Å
Mg ×8 at 0.8733 0.8742 0.2527; neighbours 6 O at 2.11–2.16 Å
Mg ×8 at 0.3712 0.8719 0.2583; neighbours 6 O at 2.08–2.14 Å
Mg ×8 at 0.6256 0.1271 0.2551; neighbours 6 O at 2.08–2.28 Å
Cd ×2 at 0.0000 0.0000 0.0000; neighbours 6 O at 2.21–2.25 Å
Bi ×2 at 0.5000 0.0000 0.0000; neighbours 6 O at 2.32–2.38 Å
O ×4 at 0.9988 0.0000 0.2633; neighbours 5 Mg at 2.02–2.15 Å, 1 Cd at 2.25 Å
O ×8 at 0.7486 0.7510 0.2558; neighbours 6 Mg at 2.08–2.19 Å
O ×4 at 0.4909 0.0000 0.2776; neighbours 5 Mg at 1.90–2.24 Å, 1 Bi at 2.38 Å
O ×8 at 0.5003 0.7493 0.2502; neighbours 6 Mg at 2.11–2.14 Å
O ×4 at 0.7478 0.0000 0.2476; neighbours 6 Mg at 2.12–2.15 Å
O ×4 at 0.2478 0.0000 0.2511; neighbours 6 Mg at 2.11–2.14 Å
O ×8 at 0.1306 0.1292 0.0000; neighbours 5 Mg at 2.04–2.17 Å, 1 Cd at 2.21 Å
O ×8 at 0.3662 0.8615 0.0101; neighbours 5 Mg at 1.94–2.28 Å, 1 Bi at 2.32 Å
O ×8 at 0.1255 0.1251 0.5008; neighbours 6 Mg at 2.11–2.13 Å
O ×8 at 0.3729 0.8727 0.5020; neighbours 6 Mg at 2.08–2.16 Å
Volume 618.4 Å³ per formula unit, formation energy -185.26 eV per formula unit